Relaxed crystal structure (calculated, ±1.2 kcal/mol per atom)

### NdPdSn
Space group Pnma (No. 62), 12 atoms in the conventional cell
Cell: a = 7.368 Å, b = 4.654 Å, c = 7.875 Å
Nd ×4 at 0.4881 0.7500 0.2019; neighbours 6 Pd at 3.09–3.40 Å, 6 Sn at 3.22–3.33 Å, 6 Nd at 3.76–4.65 Å
Sn ×4 at 0.8120 0.7500 0.9127; neighbours 4 Pd at 2.69–2.87 Å, 6 Nd at 3.22–3.33 Å
Pd ×4 at 0.2985 0.2500 0.4158; neighbours 4 Sn at 2.69–2.87 Å, 6 Nd at 3.09–3.40 Å
Volume 67.5 Å³ per formula unit, formation energy −73 kcal/mol

* * *

Relaxed crystal structure (±5 kJ/mol per atom)

### TmBi
Space group Fm-3m (No. 225), 8 atoms in the conventional cell
Cell: a = 6.185 Å
Tm ×4 at 0.5000 0.0000 0.0000
Bi ×4 at 0.0000 0.0000 0.0000
Volume 59.1 Å³ per formula unit, formation energy -203 kJ/mol
Same arrangement of atoms: YbZn, GdP, PuSb, MoC